Crystal structures (calculated, from a machine-learned potential, ±0.05 eV/atom)

### Li4Co2MnO7
Space group P1 (No. 1), 28 atoms in the conventional cell
Cell: a = 4.846 Å, b = 4.963 Å, c = 9.822 Å, α = 100.33 °, β = 99.27 °, γ = 99.67 °
Li ×1; neighbours 6 O at 2.05–2.10 Å
Li ×1; neighbours 6 O at 1.95–2.30 Å
Li ×1; neighbours 6 O at 1.96–2.13 Å
Li ×1; neighbours 6 O at 1.95–2.24 Å
Li ×1; neighbours 6 O at 1.99–2.16 Å
Li ×1; neighbours 6 O at 1.96–2.28 Å
Li ×1; neighbours 6 O at 1.91–2.18 Å
Li ×1; neighbours 6 O at 1.98–2.10 Å
Mn ×1; neighbours 6 O at 1.88–1.93 Å
Mn ×1; neighbours 6 O at 1.82–2.01 Å
Co ×1; neighbours 6 O at 1.87–1.98 Å
Co ×1; neighbours 6 O at 1.91 Å
Co ×1; neighbours 6 O at 1.87–1.97 Å
Co ×1; neighbours 6 O at 1.88–1.98 Å
O ×1; neighbours 1 Mn at 1.88 Å, 2 Co at 1.92–1.98 Å, 3 Li at 2.07–2.16 Å
O ×1; neighbours 1 Co at 1.92 Å, 2 Mn at 1.93–2.00 Å, 3 Li at 2.07–2.30 Å
O ×1; neighbours 1 Mn at 1.91 Å, 2 Co at 1.92–1.98 Å, 3 Li at 2.06–2.14 Å
O ×1; neighbours 1 Mn at 1.90 Å, 2 Co at 1.91–1.97 Å, 3 Li at 2.04–2.24 Å
O ×1; neighbours 1 Mn at 1.82 Å, 1 Co at 1.93 Å, 4 Li at 1.96–2.10 Å
O ×1; neighbours 2 Co at 1.87–1.89 Å, 4 Li at 1.98–2.08 Å
O ×1; neighbours 2 Co at 1.87–1.91 Å, 4 Li at 1.91–2.12 Å
O ×1; neighbours 1 Mn at 1.91 Å, 2 Co at 1.91–1.97 Å, 3 Li at 2.05–2.14 Å
O ×1; neighbours 2 Co at 1.87 Å, 4 Li at 1.95–2.16 Å
O ×1; neighbours 1 Mn at 1.82 Å, 1 Co at 1.93 Å, 4 Li at 1.96–2.22 Å
O ×1; neighbours 2 Co at 1.87–1.92 Å, 4 Li at 1.96–2.05 Å
O ×1; neighbours 1 Mn at 1.88 Å, 2 Co at 1.91–1.97 Å, 3 Li at 2.03–2.20 Å
O ×1; neighbours 1 Mn at 1.89 Å, 2 Co at 1.91–1.97 Å, 3 Li at 2.05–2.28 Å
O ×1; neighbours 1 Co at 1.92 Å, 2 Mn at 1.93–2.01 Å, 3 Li at 2.10–2.18 Å
Volume 112.3 Å³ per formula unit, formation energy -1.914 eV/atom

### LiCu6OF11
Space group P1 (No. 1), 19 atoms in the conventional cell
Cell: a = 4.812 Å, b = 5.274 Å, c = 8.235 Å, α = 88.53 °, β = 89.70 °, γ = 85.88 °
Li ×1; neighbours 5 F at 1.83–2.01 Å
Cu ×1; neighbours 4 F at 1.86–2.13 Å, 1 O at 1.98 Å
Cu ×1; neighbours 3 F at 1.87–1.99 Å, 1 O at 1.92 Å
Cu ×1; neighbours 1 O at 1.88 Å, 4 F at 1.91–2.28 Å
Cu ×1; neighbours 5 F at 1.90–2.24 Å, 1 O at 1.91 Å
Cu ×1; neighbours 5 F at 1.88–2.33 Å
Cu ×1; neighbours 6 F at 1.89–2.23 Å
O ×1; neighbours 4 Cu at 1.88–1.98 Å
F ×1; neighbours 1 Li at 1.83 Å, 2 Cu at 1.87–2.28 Å
F ×1; neighbours 3 Cu at 1.93–2.04 Å
F ×1; neighbours 3 Cu at 1.91–2.22 Å
F ×1; neighbours 3 Cu at 1.90–2.33 Å
F ×1; neighbours 3 Cu at 1.94–2.23 Å
F ×1; neighbours 2 Cu at 1.93–2.03 Å
F ×1; neighbours 3 Cu at 1.89–2.24 Å
F ×1; neighbours 2 Cu at 1.88–1.92 Å, 1 Li at 1.96 Å
F ×1; neighbours 1 Li at 1.87 Å, 2 Cu at 1.99 Å
F ×1; neighbours 2 Cu at 1.95 Å, 1 Li at 2.01 Å
F ×1; neighbours 2 Cu at 1.86–2.15 Å, 1 Li at 1.99 Å
Volume 208.4 Å³ per formula unit, formation energy -1.827 eV/atom

### YbAuGe
Space group C2/m (No. 12), 12 atoms in the conventional cell
Cell: a = 10.492 Å, b = 4.417 Å, c = 7.137 Å, β = 132.69 °
Yb ×4; neighbours 6 Ge at 3.07–3.27 Å, 6 Au at 3.07–3.23 Å, 6 Yb at 3.48–4.42 Å
Ge ×4; neighbours 1 Ge at 2.52 Å, 3 Au at 2.56–2.84 Å, 6 Yb at 3.07–3.27 Å
Au ×4; neighbours 3 Ge at 2.56–2.84 Å, 1 Au at 2.80 Å, 6 Yb at 3.07–3.23 Å
Volume 60.8 Å³ per formula unit, formation energy -0.704 eV/atom